## Lowest-energy products of mixtures of solids, 0 K (computed, from a machine-learned potential)

Ir2S3 + B2S3: no products of lower energy found

LaCl3 + Pd: no products of lower energy found

Eu2S3 + 2 Na -> 2 EuS + Na2S
Formation energies (kcal/mol): Eu2S3 -232; Na 0; EuS -114; Na2S -89.
ΔE = 2×(-114) + 1×(-89) − 1×(-232) − 2×(0) = -85 ± 6 kcal/mol

SrF2 + Nd: no products of lower energy found

ZrTe2 + MoTe2: no products of lower energy found

Lu2Se3 + Sb2Se3: no products of lower energy found

NH3 + Ge3N4: no products of lower energy found

3 NbCl5 + 5 Al -> 3 Nb + 5 AlCl3
Formation energies (kcal/mol): NbCl5 -193.5; Al 0.0; Nb 0.0; AlCl3 -169.9.
ΔE = 3×(0.0) + 5×(-169.9) − 3×(-193.5) − 5×(0.0) ≈ -269 ± 10 kcal/mol

NdBr3 + Zn: no products of lower energy found

NaBr + GaBr3 -> NaGaBr4
Formation energies (kcal/mol): NaBr -85; GaBr3 -89; NaGaBr4 -180.
ΔE = 1×(-180) − 1×(-85) − 1×(-89) = -6 ± 1 kcal/mol

* * *

9 IrS2 + 3 As2S3 -> 13 S + Ir3S8 + 6 IrAsS   -160 ± 130 kJ/mol
TlCl3 + 2 Ag -> 2 AgCl + TlCl   -144 ± 11 kJ/mol
MnCl2 + PCl3: no products of lower energy found
RhI3 + HfI4: no products of lower energy found

* * *

## M2Ir3Sb4 (Pnma), M = La, Ce, Pr and Nd (±5 kJ/mol per atom)

La2Ir3Sb4: a 16.198 Å; b 4.579 Å; c 10.947 Å; volume per formula unit 203.0 Å³; M–Ir distance 3.23 Å; formation energy -727 kJ/mol. Ce2Ir3Sb4: a 16.130 Å; b 4.523 Å; c 10.896 Å; volume per formula unit 198.7 Å³; M–Ir distance 3.19 Å; formation energy -724 kJ/mol. Pr2Ir3Sb4: a 16.108 Å; b 4.534 Å; c 10.870 Å; volume per formula unit 198.5 Å³; M–Ir distance 3.18 Å; formation energy -709 kJ/mol. Nd2Ir3Sb4: a 16.086 Å; b 4.522 Å; c 10.854 Å; volume per formula unit 197.4 Å³; M–Ir distance 3.17 Å; formation energy -698 kJ/mol.